## SrMg14GO16 in P4/mmm (No. 123): G = Ti, Fe, Ni and Zn (calculated, ±0.03 eV per atom)

compound	a (Å)	c (Å)	energy of formation (eV per formula unit)
SrMg14TiO16	8.552	4.330	−94.74
SrMg14FeO16	8.526	4.329	−93.29
SrMg14NiO16	8.510	4.315	−93.11
SrMg14ZnO16	8.520	4.324	−94.01

* * *

## SrMg6ZO8 in P4/mmm (No. 123): Z = Ti, V, Fe, Cu and Zn

compound	a (Å)	c (Å)	volume per formula unit (Å³)	Z–O distance (Å)	formation energy (eV per formula unit)
SrMg6TiO8	4.430	8.749	171.7	2.05	-44.42
SrMg6VO8	4.408	8.722	169.5	2.03	-44.31
SrMg6FeO8	4.445	8.583	169.6	1.96	-43.19
SrMg6CuO8	4.452	8.466	167.8	1.90	-41.98
SrMg6ZnO8	4.439	8.564	168.7	1.95	-43.89